Relaxed crystal structure (calculated, machine-learned potential, ±0.7 kcal/mol per atom)

### Co5CuS8
Space group F-43m (No. 216), 56 atoms in the conventional cell
Cell: a = 9.439 Å
Co ×16; neighbours 6 S at 2.24–2.27 Å
Co ×4; neighbours 4 S at 2.23 Å
Cu ×4; neighbours 4 S at 2.25 Å
S ×16; neighbours 3 Co at 2.24 Å, 1 Cu at 2.25 Å
S ×16; neighbours 4 Co at 2.23–2.27 Å
Volume 210.3 Å³ per formula unit, formation energy -166 kcal/mol

* * *

Relaxed crystal structure (±0.05 eV/atom)

CoCu2Sn
Space group Fm-3m (No. 225), 16 atoms in the conventional cell
Cell: a = 6.022 Å
Co ×4 at 0.5000 0.5000 0.0000; neighbours 8 Cu at 2.61 Å, 6 Sn at 3.01 Å
Cu ×8 at 0.2500 0.2500 0.7500; neighbours 4 Sn at 2.61 Å, 4 Co at 2.61 Å, 6 Cu at 3.01 Å
Sn ×4 at 0.0000 0.0000 0.5000; neighbours 8 Cu at 2.61 Å, 6 Co at 3.01 Å
Volume 54.6 Å³ per formula unit, formation energy 0.101 eV/atom